Reaction energies between solids at 0 K (calculated)

BeBr2 + BaCl2 -> BeCl2 + BaBr2   -29 ± 4 kJ/mol
3 SrSe + 2 GdBr3 -> 3 SrBr2 + Gd2Se3   -175 ± 40 kJ/mol
2 AlN + Gd2Te3 -> Al2Te3 + 2 GdN   472 ± 30 kJ/mol

---

Lowest-energy products of mixtures of solids, 0 K

BeBr2 + TlBr3: no products of lower energy found

Ag2Se + MnSe: no products of lower energy found

---

BeBr2 + AuBr3: no products of lower energy found
HoI3 + PdI2: no products of lower energy found
Lu2Te3 + Nd2Te3: no products of lower energy found

---

BeBr2 + Ir: no products of lower energy found

3 TcI4 + 4 Al → 3 Tc + 4 AlI3
Formation energies (kcal/mol): TcI4 −13.9; Al 0.0; Tc 0.0; AlI3 −72.4.
ΔE = 3×(0.0) + 4×(−72.4) − 3×(−13.9) − 4×(0.0) ≈ −248 ± 9 kcal/mol

---

BeBr2 + Sn: no products of lower energy found
2 TbCl3 + 3 Ba = 2 Tb + 3 BaCl2   -136 ± 5 kcal/mol
7 PdS2 + 7 Hf = HfPd5 + 6 HfS2 + 2 PdS   -715 ± 20 kcal/mol

---

BeBr2 + Ba = Be + BaBr2
Formation energies (kcal/mol): BeBr2 -85; Ba 0; Be 0; BaBr2 -179.
ΔE = 1×(0) + 1×(-179) − 1×(-85) − 1×(0) = -94 ± 1.8 kcal/mol

4 BiI3 + 3 Nb = 4 BiI + Nb3I8
Formation energies (kcal/mol): BiI3 -37; Nb 0; BiI -13; Nb3I8 -164.
ΔE = 4×(-13) + 1×(-164) − 4×(-37) − 3×(0) = -68 ± 9 kcal/mol

Ce2Se3 + Sc2Se3: no products of lower energy found

2 PbSe2 + Ru = 2 PbSe + RuSe2
Formation energies (kcal/mol): PbSe2 -22; Ru 0; PbSe -23; RuSe2 -39.
ΔE = 2×(-23) + 1×(-39) − 2×(-22) − 1×(0) = -41 ± 6 kcal/mol

LaBr3 + SbBr3: no products of lower energy found

3 HgBr2 + 2 Sc = 3 Hg + 2 ScBr3
Formation energies (kcal/mol): HgBr2 -39; Sc 0; Hg 0; ScBr3 -170.
ΔE = 3×(0) + 2×(-170) − 3×(-39) − 2×(0) = -223 ± 5 kcal/mol

TcCl4 + DyCl3: no products of lower energy found

WBr4 + TbBr3: no products of lower energy found

---

Reaction energies between solids at 0 K

BeBr2 + SrS = BeS + SrBr2   -32 ± 3 kcal/mol
BeCl2 + ZnO = BeO + ZnCl2   -42 ± 1.9 kcal/mol
La2S3 + Gd2Se3 = La2Se3 + Gd2S3   -5 ± 7 kcal/mol

---

6 BeBr2 + Hf3N4 → 2 Be3N2 + 3 HfBr4   -3 ± 20 kcal/mol
Rb2O + ZnF2 → 2 RbF + ZnO   -89 ± 2 kcal/mol
6 KCl + Be3N2 → 2 K3N + 3 BeCl2   500 ± 13 kcal/mol
2 CaS + ZrCl4 → 2 CaCl2 + ZrS2   -40 ± 5 kcal/mol
MgF2 + CdI2 → MgI2 + CdF2   62 ± 1 kcal/mol
Ag3N + GaBr3 → 3 AgBr + GaN   -86 ± 6 kcal/mol

---

3 BeBr2 + Zn3N2 = Be3N2 + 3 ZnBr2   -4.94 ± 0.5 eV
3 Rb2Se + 2 AlCl3 = 6 RbCl + Al2Se3   -6.41 ± 0.5 eV
3 CsCl + YI3 = 3 CsI + YCl3   -1.03 ± 0.07 eV
Ga2Te3 + 2 ScF3 = 2 GaF3 + Sc2Te3   5.62 ± 0.4 eV
3 Li2Te + Y2Se3 = 3 Li2Se + Y2Te3   0.30 ± 0.4 eV
Li2S + BeTe = Li2Te + BeS   -0.52 ± 0.15 eV

---

Lowest-energy products of mixtures of solids, 0 K

BeBr2 + 2 Cs -> Be + 2 CsBr   -107 ± 2 kcal/mol
ZrS2 + 2 Ca -> Zr + 2 CaS   -107 ± 4 kcal/mol
PbS + GeS2 -> PbGeS3   -3 ± 3 kcal/mol
ZrI4 + KI: no products of lower energy found